## Crystal structures (calculated, ±1.2 kcal/mol per atom)

### MgCe5
Space group P-6m2 (No. 187), 6 atoms in the conventional cell
Cell: a = 3.417 Å, c = 17.953 Å
Ce ×2 at 0.6667 0.3333 0.3392
Ce ×2 at 0.3333 0.6667 0.1697
Ce ×1 at 0.6667 0.3333 0.0000
Mg ×1 at 0.3333 0.6667 0.5000
Volume 181.5 Å³ per formula unit, formation energy 2 kcal/mol

---

### Mg3Ce
Space group Fm-3m (No. 225), 16 atoms in the conventional cell
Cell: a = 7.384 Å
Ce ×4 at 0.5000 0.0000 0.0000
Mg ×8 at 0.7500 0.2500 0.7500
Mg ×4 at 0.0000 0.0000 0.0000
Volume 100.7 Å³ per formula unit, formation energy -12 kcal/mol
Same arrangement of atoms: Li3Bi, SrMg3, CaMg3, Na3Yb

---

### Mg2Ce
Space group Cmcm (No. 63), 12 atoms in the conventional cell
Cell: a = 3.329 Å, b = 17.564 Å, c = 5.570 Å
Ce ×4 at 0.0000 0.8922 0.7500
Mg ×4 at 0.0000 0.5581 0.7500
Mg ×4 at 0.5000 0.7184 0.7500
Volume 81.4 Å³ per formula unit, formation energy -2 kcal/mol

---

### MgCe
Space group Imma (No. 74), 8 atoms in the conventional cell
Cell: a = 3.758 Å, b = 5.593 Å, c = 10.998 Å
Ce ×4 at 0.0000 0.7500 0.6169
Mg ×4 at 0.0000 0.2500 0.8551
Volume 57.8 Å³ per formula unit, formation energy -3 kcal/mol

---

## Crystal structure (±0.05 eV/atom)

MgCe
Space group Fm-3m (No. 225), 8 atoms in the conventional cell
Cell: a = 6.447 Å
Ce ×4 at 0.0000 0.0000 0.0000
Mg ×4 at 0.0000 0.0000 0.5000
Volume 67.0 Å³ per formula unit, formation energy 0.410 eV/atom